Relaxed crystal structures (computed, machine-learned potential, ±1.2 kcal/mol per atom)

Er4Ni2C5
Space group Pmm2 (No. 25), 11 atoms in the conventional cell
Cell: a = 3.557 Å, b = 11.469 Å, c = 3.670 Å
Er ×2 at 0.0000 0.7031 0.4962; neighbours 7 C at 2.33–2.58 Å, 2 Ni at 2.83 Å, 11 Er at 3.45–4.66 Å
Er ×1 at 0.0000 0.0000 0.7912; neighbours 4 C at 2.62 Å, 8 Ni at 2.85–2.90 Å, 8 Er at 3.56–4.28 Å
Er ×1 at 0.5000 0.5000 0.9995; neighbours 6 C at 2.54–2.63 Å, 12 Er at 3.45–3.67 Å
Ni ×2 at 0.5000 0.8850 0.3016; neighbours 3 C at 1.92–2.10 Å, 1 Ni at 2.64 Å, 6 Er at 2.83–2.90 Å
C ×2 at 0.5000 0.7293 0.9999; neighbours 1 C at 1.39 Å, 1 Ni at 2.10 Å, 5 Er at 2.56–2.63 Å
C ×2 at 0.5000 0.8327 0.8034; neighbours 1 C at 1.39 Å, 2 Ni at 1.92 Å, 4 Er at 2.58–2.62 Å
C ×1 at 0.0000 0.5000 0.5054; neighbours 6 Er at 2.33–2.57 Å
Volume 149.7 Å³ per formula unit, formation energy -121 kcal/mol

---

Li9Co5Mn2O16
Space group P1 (No. 1), 32 atoms in the conventional cell
Cell: a = 4.850 Å, b = 5.693 Å, c = 9.832 Å, α = 89.04 °, β = 80.60 °, γ = 73.35 °
Li ×1 at 0.5002 0.6231 0.8717; neighbours 6 O at 1.96–2.12 Å
Li ×1 at 0.0095 0.7426 0.7293; neighbours 6 O at 1.93–2.29 Å
Li ×1 at 0.9973 0.5002 0.0071; neighbours 6 O at 2.03–2.13 Å
Li ×1 at 0.5185 0.8603 0.6080; neighbours 6 O at 1.93–2.31 Å
Li ×1 at 0.9948 0.9928 0.4917; neighbours 6 O at 2.01–2.17 Å
Li ×1 at 0.4922 0.1339 0.3819; neighbours 6 O at 1.96–2.20 Å
Li ×1 at 0.9983 0.2638 0.2728; neighbours 6 O at 1.95–2.31 Å
Li ×1 at 0.4960 0.3812 0.1370; neighbours 6 O at 1.90–2.19 Å
Li ×1 at 0.0011 0.5053 0.4936; neighbours 6 O at 1.97–2.10 Å
Mn ×1 at 0.9985 0.9988 0.0027; neighbours 6 O at 1.88–1.92 Å
Mn ×1 at 0.0028 0.2533 0.7429; neighbours 6 O at 1.81–2.01 Å
Co ×1 at 0.5007 0.1232 0.8751; neighbours 6 O at 1.91 Å
Co ×1 at 0.5015 0.3753 0.6229; neighbours 6 O at 1.87–1.98 Å
Co ×1 at 0.4987 0.6245 0.3768; neighbours 6 O at 1.90–1.95 Å
Co ×1 at 0.9980 0.7497 0.2526; neighbours 6 O at 1.87–1.98 Å
Co ×1 at 0.4979 0.8761 0.1268; neighbours 6 O at 1.89–1.94 Å
O ×1 at 0.2393 0.9567 0.8240; neighbours 1 Co at 1.92 Å, 2 Mn at 1.92–1.99 Å, 3 Li at 2.05–2.31 Å
O ×1 at 0.7457 0.0801 0.6983; neighbours 1 Mn at 1.90 Å, 2 Co at 1.92–1.97 Å, 3 Li at 2.03–2.17 Å
O ×1 at 0.7424 0.8353 0.9465; neighbours 1 Mn at 1.90 Å, 2 Co at 1.92–1.94 Å, 3 Li at 2.09–2.29 Å
O ×1 at 0.2474 0.1936 0.5790; neighbours 1 Mn at 1.81 Å, 1 Co at 1.92 Å, 4 Li at 2.02–2.17 Å
O ×1 at 0.7218 0.3291 0.4454; neighbours 2 Co at 1.87–1.90 Å, 4 Li at 1.95–2.08 Å
O ×1 at 0.2471 0.4621 0.3107; neighbours 2 Co at 1.88–1.92 Å, 4 Li at 1.90–2.09 Å
O ×1 at 0.7379 0.5900 0.1940; neighbours 3 Co at 1.89–1.95 Å, 3 Li at 2.03–2.14 Å
O ×1 at 0.2407 0.7116 0.0667; neighbours 1 Mn at 1.89 Å, 2 Co at 1.93–1.98 Å, 3 Li at 2.06–2.11 Å
O ×1 at 0.7597 0.2883 0.9322; neighbours 2 Mn at 1.92–2.01 Å, 1 Co at 1.92 Å, 3 Li at 2.10–2.19 Å
O ×1 at 0.2570 0.4118 0.8074; neighbours 2 Co at 1.91–1.98 Å, 1 Mn at 1.91 Å, 3 Li at 2.08–2.13 Å
O ×1 at 0.2563 0.1659 0.0525; neighbours 1 Mn at 1.90 Å, 2 Co at 1.92–1.94 Å, 3 Li at 2.05–2.31 Å
O ×1 at 0.7547 0.5362 0.6921; neighbours 1 Mn at 1.83 Å, 1 Co at 1.94 Å, 4 Li at 1.96–2.11 Å
O ×1 at 0.2784 0.6682 0.5576; neighbours 2 Co at 1.88–1.90 Å, 4 Li at 1.93–2.13 Å
O ×1 at 0.7495 0.8056 0.4228; neighbours 2 Co at 1.87–1.91 Å, 4 Li at 1.95–2.01 Å
O ×1 at 0.2579 0.9167 0.3018; neighbours 3 Co at 1.89–1.95 Å, 3 Li at 2.06–2.14 Å
O ×1 at 0.7580 0.0447 0.1761; neighbours 1 Mn at 1.88 Å, 2 Co at 1.91–1.97 Å, 3 Li at 2.04–2.25 Å
Volume 256.4 Å³ per formula unit, formation energy -1396 kcal/mol

---

Li3CoMn3O8
Space group C2/m (No. 12), 30 atoms in the conventional cell
Cell: a = 9.896 Å, b = 5.755 Å, c = 5.910 Å, β = 125.71 °
Li ×4 at 0.7500 0.2500 0.5000; neighbours 6 O at 2.01–2.21 Å
Li ×2 at 0.0000 0.0000 0.5000; neighbours 6 O at 2.12–2.20 Å
Mn ×2 at 0.0000 0.5000 0.0000; neighbours 6 O at 1.90–1.93 Å
Mn ×4 at 0.2500 0.7500 0.0000; neighbours 6 O at 1.93–2.12 Å
Co ×2 at 0.0000 0.0000 0.0000; neighbours 6 O at 1.91 Å
O ×4 at 0.2374 0.0000 0.2044; neighbours 1 Co at 1.91 Å, 2 Mn at 1.93 Å, 2 Li at 2.21 Å
O ×4 at 0.7357 0.0000 0.2497; neighbours 3 Mn at 1.90–2.12 Å, 3 Li at 2.01–2.12 Å
O ×8 at 0.4914 0.7487 0.2084; neighbours 1 Co at 1.92 Å, 2 Mn at 1.93 Å, 2 Li at 2.09–2.20 Å
Volume 136.7 Å³ per formula unit, formation energy -686 kcal/mol

---

C6TeCl2F14
Space group C2/c (No. 15), 92 atoms in the conventional cell
Cell: a = 19.125 Å, b = 8.977 Å, c = 8.117 Å, β = 106.21 °
Te ×4 at 0.0000 0.3624 0.7500; neighbours 2 C at 2.27 Å, 2 Cl at 2.46 Å
C ×8 at 0.8529 0.2718 0.8116; neighbours 2 F at 1.34 Å, 2 C at 1.55 Å
C ×8 at 0.7834 0.8236 0.2868; neighbours 3 F at 1.32 Å, 1 C at 1.55 Å
C ×8 at 0.9200 0.1882 0.7868; neighbours 2 F at 1.32 Å, 1 C at 1.55 Å, 1 Te at 2.27 Å
Cl ×8 at 0.9405 0.6638 0.9404; neighbours 1 Te at 2.46 Å
F ×8 at 0.5504 0.6044 0.5772; neighbours 1 C at 1.32 Å
F ×8 at 0.7025 0.5618 0.6061; neighbours 1 C at 1.32 Å
F ×8 at 0.5988 0.3991 0.3510; neighbours 1 C at 1.33 Å
F ×8 at 0.7319 0.7402 0.3199; neighbours 1 C at 1.32 Å
F ×8 at 0.6293 0.8277 0.5294; neighbours 1 C at 1.34 Å
F ×8 at 0.6629 0.8847 0.8013; neighbours 1 C at 1.34 Å
F ×8 at 0.7599 0.8735 0.1276; neighbours 1 C at 1.32 Å
Volume 334.5 Å³ per formula unit, formation energy -738 kcal/mol

---

MgPb4Cr4O16
Space group P1 (No. 1), 25 atoms in the conventional cell
Cell: a = 7.024 Å, b = 7.251 Å, c = 7.389 Å, α = 89.74 °, β = 89.66 °, γ = 78.73 °
Mg ×1 at 0.3519 0.0287 0.5785; neighbours 5 O at 1.99–2.15 Å
Cr ×1 at 0.6184 0.6882 0.6702; neighbours 4 O at 1.63–1.72 Å
Cr ×1 at 0.1248 0.2248 0.8487; neighbours 4 O at 1.63–1.81 Å
Cr ×1 at 0.8774 0.8034 0.1513; neighbours 4 O at 1.61–1.72 Å
Cr ×1 at 0.3863 0.3096 0.3433; neighbours 4 O at 1.64–1.78 Å
Pb ×1 at 0.0866 0.6911 0.6098; neighbours 7 O at 2.30–2.86 Å
Pb ×1 at 0.3748 0.8386 0.1143; neighbours 5 O at 2.35–2.68 Å
Pb ×1 at 0.9355 0.2607 0.3621; neighbours 7 O at 2.36–2.79 Å
Pb ×1 at 0.6210 0.2175 0.8936; neighbours 7 O at 2.38–2.83 Å
O ×1 at 0.7077 0.8763 0.7042; neighbours 1 Cr at 1.63 Å, 2 Pb at 2.81 Å
O ×1 at 0.8115 0.6063 0.1902; neighbours 1 Cr at 1.61 Å, 1 Pb at 2.79 Å
O ×1 at 0.2798 0.1105 0.3036; neighbours 1 Cr at 1.78 Å, 1 Mg at 2.15 Å, 2 Pb at 2.41–2.49 Å
O ×1 at 0.1993 0.4223 0.8212; neighbours 1 Cr at 1.63 Å, 1 Pb at 2.50 Å
O ×1 at 0.7964 0.5257 0.5906; neighbours 1 Cr at 1.65 Å, 2 Pb at 2.56–2.60 Å
O ×1 at 0.6688 0.9629 0.1036; neighbours 1 Cr at 1.72 Å, 2 Pb at 2.38–2.41 Å
O ×1 at 0.1664 0.4605 0.3954; neighbours 1 Cr at 1.75 Å, 2 Pb at 2.30–2.39 Å
O ×1 at 0.3458 0.0484 0.8675; neighbours 1 Cr at 1.81 Å, 1 Mg at 2.14 Å, 2 Pb at 2.35–2.49 Å
O ×1 at 0.9563 0.2100 0.0033; neighbours 1 Cr at 1.66 Å, 2 Pb at 2.49–2.68 Å
O ×1 at 0.5092 0.2361 0.5325; neighbours 1 Cr at 1.68 Å, 1 Mg at 2.06 Å, 1 Pb at 2.78 Å
O ×1 at 0.0341 0.7854 0.9846; neighbours 1 Cr at 1.64 Å, 2 Pb at 2.68–2.86 Å
O ×1 at 0.4241 0.7543 0.5278; neighbours 1 Cr at 1.72 Å, 1 Mg at 1.99 Å, 1 Pb at 2.57 Å
O ×1 at 0.0723 0.1334 0.6375; neighbours 1 Cr at 1.77 Å, 1 Mg at 2.01 Å, 1 Pb at 2.36 Å
O ×1 at 0.4989 0.3733 0.1653; neighbours 1 Cr at 1.64 Å, 1 Pb at 2.38 Å
O ×1 at 0.9843 0.8732 0.3333; neighbours 1 Cr at 1.67 Å, 2 Pb at 2.46–2.77 Å
O ×1 at 0.5387 0.6143 0.8592; neighbours 1 Cr at 1.63 Å, 2 Pb at 2.61–2.83 Å
Volume 369.1 Å³ per formula unit, formation energy -960 kcal/mol

---

Li9Co2O8
Space group Pca2_1 (No. 29), 76 atoms in the conventional cell
Cell: a = 9.115 Å, b = 9.140 Å, c = 8.955 Å
Li ×4 at 0.8681 0.6457 0.8631; neighbours 4 O at 1.89–1.99 Å
Li ×4 at 0.3920 0.6321 0.1667; neighbours 4 O at 1.90–2.14 Å
Li ×4 at 0.6476 0.6317 0.6406; neighbours 4 O at 1.93–1.98 Å
Li ×4 at 0.3749 0.5870 0.5797; neighbours 4 O at 1.88–2.22 Å
Li ×4 at 0.8842 0.1367 0.6415; neighbours 4 O at 1.87–2.12 Å
Li ×4 at 0.3853 0.1369 0.3437; neighbours 4 O at 1.91–2.10 Å
Li ×4 at 0.8511 0.1287 0.3729; neighbours 4 O at 1.91–2.00 Å
Li ×4 at 0.8782 0.0998 0.1047; neighbours 4 O at 1.92–2.05 Å
Li ×4 at 0.3865 0.0869 0.8975; neighbours 4 O at 1.87–2.02 Å
Co ×4 at 0.3701 0.6287 0.8769; neighbours 4 O at 1.79–1.84 Å
Co ×4 at 0.3515 0.1371 0.6214; neighbours 4 O at 1.77–1.90 Å
O ×4 at 0.2391 0.7430 0.5040; neighbours 1 Co at 1.84 Å, 5 Li at 1.95–2.14 Å
O ×4 at 0.4892 0.7229 0.7499; neighbours 1 Co at 1.79 Å, 4 Li at 1.87–2.22 Å
O ×4 at 0.4544 0.5010 0.0024; neighbours 1 Co at 1.79 Å, 4 Li at 1.88–1.99 Å
O ×4 at 0.2641 0.5133 0.7532; neighbours 1 Co at 1.81 Å, 4 Li at 1.95–1.99 Å
O ×4 at 0.2634 0.2316 0.9947; neighbours 1 Co at 1.77 Å, 4 Li at 1.89–2.10 Å
O ×4 at 0.4902 0.2162 0.7480; neighbours 1 Co at 1.85 Å, 5 Li at 1.90–2.05 Å
O ×4 at 0.4629 0.0065 0.5012; neighbours 5 Li at 1.87–1.98 Å, 1 Co at 1.90 Å
O ×4 at 0.2515 0.0010 0.7425; neighbours 1 Co at 1.89 Å, 5 Li at 1.91–2.01 Å
Volume 186.5 Å³ per formula unit, formation energy -796 kcal/mol